Relaxed crystal structure (calculated, from a machine-learned potential, ±0.03 eV per atom)

Li6V3P8O29
Space group Cc (No. 9), 184 atoms in the conventional cell
Cell: a = 16.677 Å, b = 9.577 Å, c = 13.873 Å, β = 90.30 °
Li ×4 at 0.5861 0.4154 0.0424; neighbours 4 O at 1.80–2.17 Å
Li ×4 at 0.8874 0.2037 0.5573; neighbours 4 O at 1.86–2.25 Å
Li ×4 at 0.8313 0.5000 0.3899; neighbours 4 O at 1.84–2.17 Å
Li ×4 at 0.9572 0.2789 0.0674; neighbours 4 O at 1.89–2.05 Å
Li ×4 at 0.6121 0.7037 0.9360; neighbours 4 O at 1.95–2.15 Å
Li ×4 at 0.8273 0.9336 0.4501; neighbours 5 O at 1.98–2.48 Å
V ×4 at 0.5031 0.9264 0.2546; neighbours 6 O at 1.84–1.98 Å
V ×4 at 0.7184 0.7123 0.7457; neighbours 6 O at 1.80–2.00 Å
V ×4 at 0.7844 0.7831 0.2454; neighbours 6 O at 1.75–2.04 Å
P ×4 at 0.6589 0.4295 0.8375; neighbours 4 O at 1.46–1.59 Å
P ×4 at 0.8872 0.2037 0.3417; neighbours 4 O at 1.48–1.59 Å
P ×4 at 0.8378 0.4993 0.1297; neighbours 4 O at 1.49–1.56 Å
P ×4 at 0.9530 0.2803 0.8517; neighbours 4 O at 1.49–1.60 Å
P ×4 at 0.5412 0.7686 0.6701; neighbours 4 O at 1.48–1.58 Å
P ×4 at 0.6172 0.6937 0.1510; neighbours 4 O at 1.49–1.59 Å
P ×4 at 0.6734 0.9990 0.3683; neighbours 4 O at 1.48–1.62 Å
P ×4 at 0.8428 0.9274 0.6579; neighbours 4 O at 1.48–1.59 Å
O ×4 at 0.6082 0.3893 0.5610; neighbours 1 P at 1.49 Å, 2 Li at 1.92–1.95 Å
O ×4 at 0.6731 0.4110 0.3401; neighbours 1 P at 1.55 Å, 1 V at 1.92 Å, 1 Li at 2.01 Å
O ×4 at 0.7424 0.3631 0.8255; neighbours 1 P at 1.54 Å, 1 V at 1.92 Å, 1 Li at 2.17 Å
O ×4 at 0.7594 0.4332 0.1687; neighbours 1 P at 1.55 Å, 1 V at 1.89 Å
O ×4 at 0.8167 0.3023 0.3258; neighbours 1 P at 1.52 Å, 1 V at 1.98 Å, 1 Li at 2.11 Å
O ×4 at 0.8793 0.1324 0.0700; neighbours 1 P at 1.48 Å, 2 Li at 1.91–1.98 Å
O ×4 at 0.8722 0.2061 0.8478; neighbours 1 P at 1.52 Å, 1 V at 2.04 Å, 1 Li at 2.09 Å
O ×4 at 0.8440 0.3502 0.6723; neighbours 1 P at 1.56 Å, 1 V at 1.91 Å, 1 Li at 2.25 Å
O ×4 at 0.8389 0.5062 0.0224; neighbours 1 P at 1.49 Å, 1 Li at 1.84 Å
O ×4 at 0.9102 0.4125 0.1673; neighbours 1 P at 1.55 Å, 1 V at 1.97 Å, 1 Li at 2.05 Å
O ×4 at 0.9638 0.2924 0.3368; neighbours 1 P at 1.54 Å, 1 V at 1.84 Å
O ×4 at 0.5046 0.7115 0.7676; neighbours 2 P at 1.58 Å
O ×4 at 0.9961 0.2127 0.5864; neighbours 1 P at 1.48 Å, 2 Li at 1.86–2.03 Å
O ×4 at 0.9995 0.2565 0.9420; neighbours 1 P at 1.49 Å, 2 Li at 1.89–1.95 Å
O ×4 at 0.9406 0.4352 0.8287; neighbours 1 P at 1.53 Å, 1 V at 1.98 Å, 1 Li at 2.11 Å
O ×4 at 0.5463 0.7944 0.1627; neighbours 1 P at 1.53 Å, 1 V at 1.94 Å, 1 Li at 1.99 Å
O ×4 at 0.6100 0.5909 0.2402; neighbours 2 P at 1.59 Å
O ×4 at 0.6124 0.6206 0.4194; neighbours 1 P at 1.46 Å, 1 Li at 1.80 Å
O ×4 at 0.6256 0.7065 0.6660; neighbours 1 P at 1.53 Å, 1 V at 1.90 Å, 1 Li at 2.17 Å
O ×4 at 0.5426 0.9273 0.6805; neighbours 1 P at 1.53 Å, 1 V at 1.86 Å
O ×4 at 0.5961 0.9277 0.3357; neighbours 1 P at 1.53 Å, 1 V at 1.91 Å
O ×4 at 0.6685 0.8468 0.8380; neighbours 1 P at 1.54 Å, 1 V at 2.00 Å, 1 Li at 2.15 Å
O ×4 at 0.6969 0.7688 0.1582; neighbours 1 P at 1.51 Å, 1 V at 1.90 Å
O ×4 at 0.7027 0.0244 0.9678; neighbours 1 P at 1.48 Å, 1 Li at 2.13 Å
O ×4 at 0.7617 0.8561 0.6809; neighbours 1 P at 1.55 Å, 1 V at 1.80 Å
O ×4 at 0.7422 0.9275 0.3032; neighbours 1 P at 1.62 Å, 1 V at 1.75 Å, 1 Li at 2.48 Å
O ×4 at 0.8351 0.9156 0.1525; neighbours 1 P at 1.51 Å, 1 Li at 1.96 Å, 1 V at 2.00 Å
O ×4 at 0.8809 0.8823 0.9303; neighbours 1 P at 1.48 Å, 2 Li at 1.95–2.00 Å
O ×4 at 0.8957 0.8973 0.7510; neighbours 2 P at 1.59 Å
Volume 553.9 Å³ per formula unit, formation energy −116.40 eV per formula unit